Isostructural G3Mg, G = Na, K and Rb, P6_3/mmc (No. 194) (computed, from a machine-learned potential, ±5 kJ/mol per atom)

compound  a (Å)  c (Å)  shortest distance from G (Å)  energy of formation (kJ/mol)
Na3Mg     7.153  5.839  3.49                          32
K3Mg      8.521  6.757  4.05                          55
Rb3Mg     9.019  7.072  4.26                          61

---

Isostructural MgM3, M = Al, In and Tl, P6_3/mmc (No. 194) (±0.05 eV/atom)

compound  a (Å)  c (Å)  shortest distance from M (Å)  formation energy (eV/atom)
MgAl3     5.844  4.768  2.84                          0.023
MgIn3     6.416  5.400  3.19                          −0.040
MgTl3     6.586  5.488  3.26                          −0.009